Relaxed crystal structures (computed, from a machine-learned potential, ±0.03 eV/atom)

SbTe
Space group Pm-3m (No. 221), 2 atoms in the conventional cell
Cell: a = 3.770 Å
Sb ×1 at 0.5000 0.5000 0.5000
Te ×1 at 0.0000 0.0000 0.0000
Volume 53.6 Å³ per formula unit, formation energy 0.182 eV/atom

Sb2Te3
Space group R-3m (No. 166), 15 atoms in the conventional cell
Cell: a = 4.244 Å, c = 30.311 Å
Sb ×6 at 0.6667 0.3333 0.9349
Te ×6 at 0.0000 0.0000 0.7879
Te ×3 at 0.0000 0.0000 0.0000
Volume 157.6 Å³ per formula unit, formation energy -0.116 eV/atom

Sb2Te3
Space group C2/m (No. 12), 20 atoms in the conventional cell
Cell: a = 22.734 Å, b = 4.270 Å, c = 6.469 Å, β = 102.24 °
Sb ×4 at 0.6821 0.5000 0.5995
Sb ×4 at 0.5151 0.5000 0.7900
Te ×4 at 0.7259 0.5000 0.2194
Te ×4 at 0.9100 0.5000 0.5941
Te ×4 at 0.8972 0.5000 0.0667
Volume 153.4 Å³ per formula unit, formation energy -0.050 eV/atom

Sb2Te3
Space group C2/m (No. 12), 20 atoms in the conventional cell
Cell: a = 15.199 Å, b = 4.173 Å, c = 9.976 Å, β = 94.66 °
Sb ×4 at 0.0149 0.0000 0.2848
Sb ×4 at 0.2653 0.5000 0.3133
Te ×4 at 0.1691 0.0000 0.1407
Te ×4 at 0.0773 0.5000 0.8683
Te ×4 at 0.3661 0.0000 0.5023
Volume 157.6 Å³ per formula unit, formation energy -0.087 eV/atom

Relaxed crystal structures (±0.04 eV/atom)

### SbTe2
Space group C2/m (No. 12), 6 atoms in the conventional cell
Cell: a = 7.086 Å, b = 4.096 Å, c = 6.299 Å, β = 90.35 °
Sb ×2 at 0.0000 0.0000 0.5000; neighbours 6 Te at 3.01 Å
Te ×4 at 0.1677 0.5000 0.7964; neighbours 3 Sb at 3.01 Å
Volume 91.4 Å³ per formula unit, formation energy -0.037 eV/atom

### Sb2Te
Space group Cc (No. 9), 12 atoms in the conventional cell
Cell: a = 10.262 Å, b = 6.752 Å, c = 7.329 Å, β = 133.50 °
Sb ×4 at 0.6141 0.1960 0.7571; neighbours 1 Te at 2.89 Å, 2 Sb at 2.90 Å
Sb ×4 at 0.4022 0.4075 0.2840; neighbours 1 Te at 2.85 Å, 2 Sb at 2.90 Å
Te ×4 at 0.8588 0.3782 0.4589; neighbours 2 Sb at 2.85–2.89 Å
Volume 92.1 Å³ per formula unit, formation energy 0.009 eV/atom

### Sb16Te3
Space group R-3m (No. 166), 57 atoms in the conventional cell
Cell: a = 4.279 Å, c = 109.268 Å
Sb ×6 at 0.0000 0.0000 0.2083; neighbours 3 Sb at 2.90 Å
Sb ×6 at 0.0000 0.0000 0.3155; neighbours 6 Te at 3.00–3.15 Å
Sb ×6 at 0.0000 0.0000 0.0556; neighbours 3 Sb at 2.91 Å
Sb ×6 at 0.3333 0.6667 0.2429; neighbours 3 Sb at 2.90 Å
Sb ×6 at 0.6667 0.3333 0.2290; neighbours 3 Sb at 2.90 Å
Sb ×6 at 0.0000 0.0000 0.2637; neighbours 3 Sb at 2.91 Å
Sb ×6 at 0.3333 0.6667 0.1390; neighbours 3 Sb at 2.90 Å
Sb ×6 at 0.6667 0.3333 0.1736; neighbours 3 Sb at 2.90 Å
Te ×6 at 0.3333 0.6667 0.2999; neighbours 3 Sb at 3.00 Å
Te ×3 at 0.0000 0.0000 0.0000; neighbours 6 Sb at 3.15 Å
Volume 577.6 Å³ per formula unit, formation energy -0.029 eV/atom

### Sb2Te3
Space group P-1 (No. 2), 5 atoms in the conventional cell
Cell: a = 3.117 Å, b = 3.119 Å, c = 15.754 Å, α = 89.75 °, β = 89.30 °, γ = 89.79 °
Sb ×2 at 0.0086 0.0050 0.2996; neighbours 2 Te at 2.95–3.16 Å, 4 Sb at 3.12 Å
Te ×1 at 0.0000 0.0000 0.5000; neighbours 4 Te at 3.12 Å, 2 Sb at 3.16 Å
Te ×2 at 0.9832 0.9911 0.8880; neighbours 1 Sb at 2.95 Å, 4 Te at 3.12 Å
Volume 153.1 Å³ per formula unit, formation energy 0.027 eV/atom

### Sb2Te
Space group P-3m1 (No. 164), 9 atoms in the conventional cell
Cell: a = 4.269 Å, c = 17.575 Å
Sb ×2 at 0.0000 0.0000 0.6526; neighbours 3 Sb at 2.90 Å
Sb ×2 at 0.6667 0.3333 0.4348; neighbours 3 Sb at 2.90 Å
Sb ×2 at 0.3333 0.6667 0.8887; neighbours 6 Te at 3.00–3.15 Å
Te ×1 at 0.0000 0.0000 0.0000; neighbours 6 Sb at 3.15 Å
Te ×2 at 0.6667 0.3333 0.7917; neighbours 3 Sb at 3.00 Å
Volume 92.5 Å³ per formula unit, formation energy -0.061 eV/atom

### ThSbTe
Space group P4/nmm (No. 129), 6 atoms in the conventional cell, origin choice 2
Cell: a = 4.387 Å, c = 9.062 Å
Th ×2 at 0.7500 0.7500 0.7354; neighbours 5 Te at 3.25–3.30 Å, 4 Sb at 3.25 Å, 4 Th at 4.39 Å
Sb ×2 at 0.7500 0.2500 0.0000; neighbours 4 Sb at 3.10 Å, 4 Th at 3.25 Å
Te ×2 at 0.7500 0.7500 0.3712; neighbours 5 Th at 3.25–3.30 Å
Volume 87.2 Å³ per formula unit, formation energy -1.252 eV/atom

### TlSbTe2
Space group R-3m (No. 166), 12 atoms in the conventional cell
Cell: a = 4.390 Å, c = 23.210 Å
Tl ×3 at 0.3333 0.6667 0.6667; neighbours 6 Te at 3.32 Å
Sb ×3 at 0.6667 0.3333 0.8333; neighbours 6 Te at 3.06 Å
Te ×6 at 0.3333 0.6667 0.9074; neighbours 3 Sb at 3.06 Å, 3 Tl at 3.32 Å
Volume 129.1 Å³ per formula unit, formation energy -0.191 eV/atom

### Tl9SbTe6
Space group P4/n (No. 85), 160 atoms in the conventional cell, origin choice 2
Cell: a = 8.742 Å, c = 64.660 Å
Tl ×8 at 0.0996 0.6055 0.8820; neighbours 4 Te at 3.15–3.51 Å, 3 Tl at 3.42–3.48 Å
Tl ×8 at 0.1021 0.8985 0.9176; neighbours 4 Te at 3.15–3.52 Å, 3 Tl at 3.42–3.48 Å
Tl ×8 at 0.5981 0.1082 0.7819; neighbours 4 Te at 3.14–3.53 Å, 3 Tl at 3.46 Å
Tl ×8 at 0.6080 0.4020 0.8180; neighbours 4 Te at 3.14–3.53 Å, 3 Tl at 3.46 Å
Tl ×2 at 0.7500 0.7500 0.8500; neighbours 6 Te at 3.25–3.44 Å
Tl ×8 at 0.0994 0.6058 0.6821; neighbours 5 Te at 3.15–3.54 Å, 3 Tl at 3.43–3.47 Å
Tl ×8 at 0.1050 0.9003 0.7178; neighbours 4 Te at 3.15–3.53 Å, 3 Tl at 3.43–3.47 Å
Tl ×2 at 0.2500 0.2500 0.7495; neighbours 6 Te at 3.31–3.47 Å
Tl ×8 at 0.5975 0.1087 0.5820; neighbours 3 Te at 3.14–3.45 Å, 3 Tl at 3.45 Å
Tl ×8 at 0.6086 0.4025 0.6180; neighbours 3 Te at 3.14–3.45 Å, 3 Tl at 3.45 Å
Tl ×2 at 0.7500 0.7500 0.6505; neighbours 6 Te at 3.29–3.45 Å
Tl ×8 at 0.0999 0.6053 0.4821; neighbours 4 Te at 3.15–3.53 Å, 3 Tl at 3.44–3.47 Å
Tl ×2 at 0.2500 0.2500 0.5494; neighbours 6 Te at 3.31–3.45 Å
Tl ×2 at 0.2500 0.2500 0.0504; neighbours 6 Te at 3.19–3.50 Å
Tl ×8 at 0.6090 0.0981 0.9818; neighbours 4 Te at 3.14–3.53 Å, 4 Tl at 3.48–3.62 Å
Sb ×2 at 0.2500 0.2500 0.8496; neighbours 6 Te at 3.01–3.21 Å
Sb ×2 at 0.2500 0.2500 0.9512; neighbours 5 Te at 2.91–3.13 Å
Sb ×2 at 0.7500 0.7500 0.7507; neighbours 6 Te at 2.98–3.18 Å
Sb ×2 at 0.2500 0.2500 0.6493; neighbours 6 Te at 3.01–3.17 Å
Sb ×2 at 0.7500 0.7500 0.5507; neighbours 6 Te at 3.01–3.16 Å
Te ×2 at 0.2500 0.2500 0.8992; neighbours 1 Sb at 3.21 Å
Te ×8 at 0.3992 0.5752 0.8499; neighbours 1 Sb at 3.13 Å, 7 Tl at 3.14–3.48 Å
Te ×2 at 0.7500 0.7500 0.7968; neighbours 1 Sb at 2.98 Å, 5 Tl at 3.44–3.53 Å
Te ×2 at 0.7500 0.7500 0.9002; neighbours 10 Tl at 3.19–3.52 Å
Te ×8 at 0.8994 0.0755 0.7500; neighbours 1 Sb at 3.13 Å, 7 Tl at 3.14–3.48 Å
Te ×2 at 0.2500 0.2500 0.6983; neighbours 1 Sb at 3.17 Å, 5 Tl at 3.31–3.54 Å
Te ×2 at 0.2500 0.2500 0.8031; neighbours 1 Sb at 3.01 Å, 5 Tl at 3.47–3.53 Å
Te ×8 at 0.3991 0.5750 0.6499; neighbours 1 Sb at 3.13 Å, 7 Tl at 3.14–3.48 Å
Te ×2 at 0.7500 0.7500 0.5972; neighbours 1 Sb at 3.01 Å, 1 Tl at 3.45 Å
Te ×2 at 0.7500 0.7500 0.7015; neighbours 1 Sb at 3.18 Å, 9 Tl at 3.29–3.53 Å
Te ×8 at 0.8994 0.0752 0.5501; neighbours 1 Sb at 3.13 Å, 7 Tl at 3.14–3.48 Å
Te ×2 at 0.2500 0.2500 0.4982; neighbours 1 Sb at 3.16 Å, 5 Tl at 3.31–3.53 Å
Te ×2 at 0.2500 0.2500 0.6027; neighbours 1 Sb at 3.01 Å, 1 Tl at 3.45 Å
Te ×8 at 0.4248 0.6011 0.0499; neighbours 1 Sb at 3.13 Å, 7 Tl at 3.14–3.52 Å
Te ×2 at 0.7500 0.7500 0.0037; neighbours 1 Sb at 2.91 Å, 5 Tl at 3.50–3.53 Å
Volume 494.1 Å³ per formula unit, formation energy -0.255 eV/atom